RbNdJ2, J = O, S and Se, space group R-3m (No. 166) (computed, ±0.03 eV/atom)

{"compound": "RbNdO2", "a (Å)": "3.618", "c (Å)": "19.417", "J–Nd distance (Å)": "2.39", "formation energy from the elements (eV/atom)": "-2.908"}
{"compound": "RbNdS2", "a (Å)": "4.169", "c (Å)": "22.706", "J–Nd distance (Å)": "2.84", "formation energy from the elements (eV/atom)": "-2.126"}
{"compound": "RbNdSe2", "a (Å)": "4.313", "c (Å)": "23.569", "J–Nd distance (Å)": "2.95", "formation energy from the elements (eV/atom)": "-2.007"}


RbPdT3, T = F, Cl and Br, space group Pm-3m (No. 221) (±3 kJ/mol per atom)

- RbPdF3: a 4.281 Å, volume per formula unit 78.5 Å³, T–Pd distance 2.14 Å, formation energy -975 kJ/mol
- RbPdCl3: a 4.898 Å, volume per formula unit 117.5 Å³, T–Pd distance 2.45 Å, formation energy -620 kJ/mol
- RbPdBr3: a 5.155 Å, volume per formula unit 137.0 Å³, T–Pd distance 2.58 Å, formation energy -497 kJ/mol